Relaxed crystal structures (calculated, machine-learned potential, ±0.03 eV per atom)

### CoSO4
Space group Pnma (No. 62), 24 atoms in the conventional cell
Cell: a = 8.584 Å, b = 6.641 Å, c = 4.720 Å
Co ×4 at 0.5000 0.5000 0.0000; neighbours 6 O at 1.99–2.24 Å
S ×4 at 0.6789 0.2500 0.4791; neighbours 4 O at 1.46–1.50 Å
O ×4 at 0.8742 0.7500 0.2774; neighbours 1 S at 1.48 Å, 2 Co at 2.24 Å
O ×8 at 0.6254 0.0661 0.3420; neighbours 1 S at 1.46 Å, 1 Co at 1.99 Å
O ×4 at 0.8531 0.2500 0.4622; neighbours 1 S at 1.50 Å, 2 Co at 2.09 Å
Volume 67.3 Å³ per formula unit, formation energy -9.38 eV per formula unit

---

### CoSO4
Space group Cmcm (No. 63), 24 atoms in the conventional cell
Cell: a = 5.166 Å, b = 7.850 Å, c = 6.467 Å
Co ×4 at 0.5000 0.0000 0.5000; neighbours 6 O at 2.01–2.14 Å
S ×4 at 0.0000 0.1478 0.7500; neighbours 4 O at 1.45–1.49 Å
O ×8 at 0.2344 0.9637 0.2500; neighbours 1 S at 1.49 Å, 2 Co at 2.14 Å
O ×8 at 0.0000 0.7516 0.4386; neighbours 1 S at 1.45 Å, 1 Co at 2.01 Å
Volume 65.6 Å³ per formula unit, formation energy -9.40 eV per formula unit

---

### CoSO8
Space group P2_1/c (No. 14), 40 atoms in the conventional cell
Cell: a = 5.610 Å, b = 12.771 Å, c = 8.268 Å, β = 126.07 °
Co ×4 at 0.1363 0.3695 0.1805; neighbours 6 O at 1.71–1.91 Å
S ×4 at 0.4251 0.5758 0.2278; neighbours 4 O at 1.43–1.52 Å
O ×4 at 0.4941 0.8386 0.1339; neighbours 1 Co at 1.75 Å
O ×4 at 0.2179 0.3709 0.0106; neighbours 1 Co at 1.71 Å
O ×4 at 0.6825 0.5154 0.2956; neighbours 1 S at 1.43 Å
O ×4 at 0.0486 0.2354 0.1748; neighbours 1 Co at 1.78 Å
O ×4 at 0.9540 0.8492 0.1365; neighbours 1 Co at 1.88 Å
O ×4 at 0.4749 0.6748 0.3329; neighbours 1 S at 1.47 Å
O ×4 at 0.2082 0.5150 0.2456; neighbours 1 S at 1.52 Å, 1 Co at 1.91 Å
O ×4 at 0.2700 0.5995 0.0073; neighbours 1 S at 1.52 Å, 1 Co at 1.90 Å
Volume 119.7 Å³ per formula unit, formation energy -1.33 eV per formula unit